Crystal structures (calculated, from a machine-learned potential, ±5 kJ/mol per atom)

### Rb3GeF7
Space group P4/mbm (No. 127), 22 atoms in the conventional cell
Cell: a = 7.942 Å, c = 5.839 Å
Rb ×4; neighbours 10 F at 2.76–2.98 Å
Rb ×2; neighbours 14 F at 2.92–3.46 Å
Ge ×2; neighbours 6 F at 1.78 Å
F ×8; neighbours 1 Ge at 1.79 Å, 5 Rb at 2.76–3.46 Å
F ×4; neighbours 1 Ge at 1.78 Å, 4 Rb at 2.94–2.99 Å
F ×2; neighbours 6 Rb at 2.88–2.92 Å
Volume 184.2 Å³ per formula unit, formation energy -3183 kJ/mol

### Na4SnS4O14
Space group Cc (No. 9), 92 atoms in the conventional cell
Cell: a = 8.755 Å, b = 16.210 Å, c = 11.020 Å, β = 107.74 °
Na ×4; neighbours 6 O at 2.27–2.93 Å
Na ×4; neighbours 6 O at 2.28–2.98 Å
Na ×4; neighbours 6 O at 2.24–2.50 Å
Na ×4; neighbours 5 O at 2.26–2.48 Å
Sn ×4; neighbours 4 O at 2.17–2.47 Å
S ×4; neighbours 3 O at 1.46–1.49 Å
S ×4; neighbours 3 O at 1.53 Å
S ×4; neighbours 2 O at 1.45 Å
S ×4; neighbours 3 O at 1.50–1.68 Å
O ×4; neighbours 1 O at 1.31 Å, 1 Na at 2.41 Å
O ×4; neighbours 1 O at 1.47 Å, 1 S at 1.68 Å, 2 Na at 2.49–2.59 Å
O ×4; neighbours 1 O at 1.47 Å, 1 Sn at 2.17 Å, 2 Na at 2.41–2.49 Å
O ×4; neighbours 1 S at 1.49 Å, 1 Sn at 2.23 Å
O ×4; neighbours 1 S at 1.53 Å, 3 Na at 2.28–2.59 Å
O ×4; neighbours 1 S at 1.53 Å, 2 Na at 2.35–2.50 Å
O ×4; neighbours 1 S at 1.54 Å, 3 Na at 2.24–2.28 Å
O ×4; neighbours 1 S at 1.47 Å, 2 Na at 2.41–2.44 Å
O ×4; neighbours 1 S at 1.46 Å, 2 Na at 2.29–2.37 Å
O ×4; neighbours 1 S at 1.45 Å, 1 Na at 2.27 Å
O ×4; neighbours 1 S at 1.50 Å, 2 Na at 2.33–2.93 Å, 1 Sn at 2.47 Å
O ×4; neighbours 1 S at 1.50 Å, 1 Sn at 2.31 Å
O ×4; neighbours 1 S at 1.45 Å, 1 Na at 2.27 Å
O ×4; neighbours 1 O at 1.31 Å, 2 Na at 2.48–2.98 Å
Volume 372.4 Å³ per formula unit, formation energy -2900 kJ/mol

### Na2Ca4Ta4Si3S9O48
Space group P1 (No. 1), 210 atoms in the conventional cell
Cell: a = 8.723 Å, b = 14.932 Å, c = 23.431 Å, α = 90.27 °, β = 90.13 °, γ = 90.17 °
Na: neighbours 5 to 7 O at 2.23–3.04 Å
Ca: neighbours 6 to 8 O at 2.11–3.14 Å
Ta: neighbours 6 O at 1.79–2.23 Å
Si: neighbours 4 O at 1.54–1.79 Å
S: neighbours 4 O at 1.42–1.56 Å
O: neighbours 0 to 1 S at 1.42–1.56 Å, 0 to 2 Ca at 2.11–3.14 Å, 0 to 1 Ta at 1.79–2.23 Å, 0 to 1 Si at 1.54–1.79 Å, 0 to 1 Na at 2.23–3.04 Å
Volume 1017.3 Å³ per formula unit, formation energy -15732 kJ/mol

### Ag2InGaSe4
Space group I-4 (No. 82), 16 atoms in the conventional cell
Cell: a = 6.025 Å, c = 11.312 Å
In ×2; neighbours 4 Se at 2.57 Å
Ga ×2; neighbours 4 Se at 2.41 Å
Ag ×2; neighbours 4 Se at 2.64 Å
Ag ×2; neighbours 4 Se at 2.62 Å
Se ×8; neighbours 1 Ga at 2.41 Å, 1 In at 2.57 Å, 2 Ag at 2.62–2.64 Å
Volume 205.3 Å³ per formula unit, formation energy -419 kJ/mol

### Tb3Ni7B2
Space group P6_3/mmc (No. 194), 24 atoms in the conventional cell
Cell: a = 5.072 Å, c = 14.298 Å
Tb ×4; neighbours 12 Ni at 2.97–3.04 Å, 4 Tb at 3.07–3.11 Å
Tb ×2; neighbours 12 Ni at 2.92 Å, 6 B at 2.93 Å, 2 Tb at 3.11 Å
Ni ×12; neighbours 2 B at 2.05 Å, 6 Ni at 2.52–2.88 Å, 5 Tb at 2.92–3.04 Å
Ni ×2; neighbours 6 Ni at 2.58 Å, 6 Tb at 2.97 Å
B ×2; neighbours 6 Ni at 2.06 Å, 3 Tb at 2.93 Å
B ×2; neighbours 6 Ni at 2.05 Å, 3 Tb at 2.93 Å
Volume 159.3 Å³ per formula unit, formation energy -550 kJ/mol

### Sc2AgZn
Space group P4/mmm (No. 123), 4 atoms in the conventional cell
Cell: a = 4.766 Å, c = 3.376 Å
Sc ×2; neighbours 4 Ag at 2.92 Å, 4 Zn at 2.92 Å, 6 Sc at 3.37 Å
Zn ×1; neighbours 8 Sc at 2.92 Å
Ag ×1; neighbours 8 Sc at 2.92 Å, 2 Ag at 3.38 Å
Volume 76.7 Å³ per formula unit, formation energy -117 kJ/mol